# Mixtures of solids and their lowest-energy products at 0 K (calculated)

OsTe2 + 2 Eu ⟶ Os + 2 EuTe   -723 ± 18 kJ/mol
CaTe + PdTe2: no products of lower energy found
Mg3N2 + ErN: no products of lower energy found
AlCl3 + ZrCl4: no products of lower energy found

3 OsTe2 + 10 Tl -> 3 Os + 2 Tl5Te3
Formation energies (eV): OsTe2 -0.513; Tl 0.000; Os 0.000; Tl5Te3 -2.086.
ΔE = 3×(0.000) + 2×(-2.086) − 3×(-0.513) − 10×(0.000) ≈ -2.63 ± 0.7 eV

Ho2Te3 + Er2Te3: no products of lower energy found

3 OsTe2 + 4 Dy -> 3 Os + 2 Dy2Te3   -14.99 ± 0.5 eV
CdCl2 + FeCl3: no products of lower energy found
BeSe + Sr -> Be + SrSe   -2.66 ± 0.12 eV
Au2O3 + 2 Eu -> 2 Au + Eu2O3   -16.96 ± 0.14 eV
ScF3 + HF: no products of lower energy found
ErF3 + Zn: no products of lower energy found
SrCl2 + Sm: no products of lower energy found
EuO + Nb: no products of lower energy found
ReF7 + AlF3: no products of lower energy found
WCl6 + 3 Mg -> W + 3 MgCl2   -13.66 ± 0.2 eV

OsTe2 + 2 Mg = Os + 2 MgTe   -87 ± 4 kcal/mol
B2O3 + Yb2O3 = 2 YbBO3   -30 ± 4 kcal/mol
VCl5 + 5 Cs = V + 5 CsCl   -387 ± 5 kcal/mol
PCl5 + SiCl4: no products of lower energy found
3 NiCl2 + 2 La = 3 Ni + 2 LaCl3   -290 ± 5 kcal/mol
PtF4 + TaF5: no products of lower energy found

OsTe2 + 2 Zn -> Os + 2 ZnTe   -185 ± 18 kJ/mol
3 SnF2 + 6 HF -> 2 H3F2 + Sn3F8   -29 ± 70 kJ/mol
MgI2 + LiI: no products of lower energy found

3 OsTe2 + 4 W = WOs3 + 3 WTe2   -3 ± 11 kcal/mol
NdF3 + ErF3: no products of lower energy found
La2Te3 + EuTe: no products of lower energy found
2 GaBr3 + 3 Ba = 2 Ga + 3 BaBr2   -357 ± 5 kcal/mol